## Na2FeO3 polymorphs (calculated, machine-learned potential, ±0.9 kcal/mol)

1) Cc, 68.6 Å³ per formula unit, energy above the lowest 0.0 kcal/mol; a = 5.512 Å, b = 10.018 Å, c = 5.171 Å, β = 105.9 °
   Na: 6 O at 2.22–2.65 Å
   Fe: 5 O at 1.75–1.99 Å
   O: 1 to 2 Fe at 1.75–1.99 Å, 4 Na at 2.22–2.65 Å

2) P-1, 77.4 Å³ per formula unit, energy above the lowest 10.4 kcal/mol; a = 5.277 Å, b = 5.660 Å, c = 11.768 Å, α = 87.4 °, β = 83.7 °, γ = 62.5 °
   Na: 7 O at 2.30–2.96 Å
   Fe: 4 O at 1.71–1.88 Å
   O: 1 to 2 Fe at 1.71–1.88 Å, 4 to 5 Na at 2.30–2.96 Å

3) P1, 64.0 Å³ per formula unit, energy above the lowest 2.1 kcal/mol; a = 5.238 Å, b = 6.350 Å, c = 8.291 Å, α = 76.7 °, β = 77.3 °, γ = 75.6 °
   Na: 6 O at 2.18–2.60 Å
   Fe: 6 O at 1.79–2.34 Å
   O: 2 Fe at 1.79–2.34 Å, 4 Na at 2.18–2.60 Å

4) P-6c2, 63.9 Å³ per formula unit, energy above the lowest 3.8 kcal/mol; a = 5.252 Å, c = 10.704 Å
   Na: 6 O at 2.25–2.52 Å
   Fe: 6 O at 1.90–2.04 Å
   O: 2 Fe at 1.90–2.04 Å, 4 Na at 2.25–2.52 Å


## Na2FeSnP3O12 polymorphs (±7 meV/atom)

A) C2, 235.8 Å³ per formula unit, energy above the lowest 0 meV/atom
   Na: 6 to 8 O at 2.33–2.74 Å
   Fe: 6 O at 1.89–2.10 Å
   Sn: 6 O at 2.00–2.03 Å
   P: 4 O at 1.51–1.54 Å
   O: 1 P at 1.51–1.54 Å, 0 to 1 Sn at 2.00–2.03 Å, 0 to 3 Na at 2.33–2.74 Å, 0 to 1 Fe at 1.89–2.10 Å

B) P1, 274.5 Å³ per formula unit, energy above the lowest 420 meV/atom
   Na: 4 to 7 O at 2.13–2.97 Å
   Fe: 4 to 5 O at 1.72–2.23 Å
   Sn: 3 to 4 O at 2.07–2.87 Å
   P: 4 O at 1.46–1.69 Å
   O: 0 to 1 O at 1.47–1.53 Å, 0 to 1 Sn at 2.07–2.87 Å, 0 to 2 Na at 2.13–2.97 Å, 0 to 2 P at 1.46–1.69 Å, 0 to 2 Fe at 1.72–2.23 Å


## Na2Ga2H4Si3O12 polymorphs

A) P1, 285.5 Å³ per formula unit, energy above the lowest 0 meV/atom; a = 9.765 Å, b = 9.947 Å, c = 13.267 Å, α = 70.5 °, β = 70.1 °, γ = 83.5 °
   Na: 6 O at 2.26–2.71 Å
   Ga: 4 O at 1.78–1.87 Å
   Si: 4 O at 1.60–1.65 Å
   H: 1 O at 0.96–0.98 Å
   O: 0 to 2 Si at 1.60–1.65 Å, 0 to 2 Ga at 1.78–1.87 Å, 0 to 2 Na at 2.26–2.71 Å, 0 to 2 H at 0.96–0.98 Å
B) P1, 268.7 Å³ per formula unit, energy above the lowest 561 meV/atom; a = 7.804 Å, b = 8.820 Å, c = 16.047 Å, α = 79.5 °, β = 81.8 °, γ = 89.9 °
   Na: 4 to 8 O at 2.18–3.03 Å, 0 to 1 H at 2.04 Å
   Ga: 3 to 5 O at 1.77–2.24 Å, 0 to 1 Ga at 2.41 Å, 0 to 1 H at 1.58 Å
   Si: 0 to 1 H at 1.45–1.48 Å, 2 to 5 O at 1.57–1.80 Å, 0 to 1 Si at 2.33–2.35 Å
   H: 0 to 1 O at 0.96–1.02 Å, 0 to 1 Si at 1.45–1.48 Å, 0 to 1 H at 0.74 Å, 0 to 1 Ga at 1.58 Å, 0 to 1 Na at 2.04 Å
   O: 0 to 1 H at 0.96–1.02 Å, 0 to 2 O at 1.43–1.48 Å, 0 to 2 Ga at 1.77–2.24 Å, 0 to 2 Na at 2.18–3.03 Å, 0 to 2 Si at 1.57–1.80 Å


## Na2GeF6 polymorphs (±6 kJ/mol)

a) P-3m1, 113.6 Å³ per formula unit, relative energy 42.7 kJ/mol; a = 9.314 Å, c = 4.535 Å
   Na (0.343, 0.343, 0.000): 6 F at 2.26–2.32 Å
   Ge (0.667, 0.333, 0.497): 6 F at 1.79 Å
   Ge (0.000, 0.000, 0.000): 6 F at 1.79 Å
   F (0.575, 0.425, 0.722): 1 Ge at 1.80 Å, 2 Na at 2.28 Å
   F (0.758, 0.242, 0.272): 1 Ge at 1.79 Å, 2 Na at 2.32 Å
   F (0.093, 0.907, 0.216): 1 Ge at 1.79 Å, 2 Na at 2.26 Å

b) P321, 117.9 Å³ per formula unit, relative energy 0.0 kJ/mol; a = 8.997 Å, c = 5.047 Å
   Na (0.626, 0.626, 0.500): 6 F at 2.28–2.40 Å
   Na (0.291, 0.291, 0.000): 6 F at 2.19–2.30 Å
   Ge (0.667, 0.333, 0.004): 6 F at 1.79 Å
   Ge (0.000, 0.000, 0.500): 6 F at 1.79 Å
   F (0.086, 0.188, 0.701): 1 Ge at 1.79 Å, 2 Na at 2.19–2.40 Å
   F (0.554, 0.407, 0.207): 1 Ge at 1.79 Å, 2 Na at 2.28–2.30 Å
   F (0.479, 0.225, 0.801): 1 Ge at 1.79 Å, 2 Na at 2.28–2.32 Å